## Relaxed crystal structures (computed, ±0.05 eV/atom)

### FeRh6B3
Space group Cm (No. 8), 40 atoms in the conventional cell
Cell: a = 12.809 Å, b = 7.424 Å, c = 4.721 Å, β = 90.26 °
Fe ×4 at 0.7292 0.1803 0.9495; neighbours 4 B at 2.20–2.66 Å, 10 Rh at 2.58–2.89 Å, 1 Fe at 2.68 Å
B ×4 at 0.5945 0.2197 0.2355; neighbours 7 Rh at 2.08–2.65 Å, 1 Fe at 2.22 Å
B ×2 at 0.8144 0.0000 0.2395; neighbours 6 Rh at 2.08–2.58 Å, 2 Fe at 2.20 Å
B ×4 at 0.4038 0.7847 0.7256; neighbours 7 Rh at 2.10–2.73 Å, 1 Fe at 2.60 Å
B ×2 at 0.1900 0.0000 0.7202; neighbours 6 Rh at 2.10–2.17 Å, 2 Fe at 2.66 Å
Rh ×4 at 0.5629 0.3137 0.6402; neighbours 3 B at 2.08–2.20 Å, 1 Fe at 2.76 Å, 10 Rh at 2.77–2.90 Å
Rh ×2 at 0.8729 0.0000 0.6502; neighbours 3 B at 2.08–2.18 Å, 2 Fe at 2.68 Å, 9 Rh at 2.78–2.92 Å
Rh ×4 at 0.4360 0.6863 0.1329; neighbours 3 B at 2.10–2.20 Å, 10 Rh at 2.77–2.92 Å, 1 Fe at 2.78 Å
Rh ×2 at 0.1260 0.0000 0.1284; neighbours 3 B at 2.10–2.18 Å, 9 Rh at 2.77–2.90 Å, 2 Fe at 2.85 Å
Rh ×2 at 0.6670 0.0000 0.4638; neighbours 3 B at 2.16 Å, 8 Rh at 2.65–2.84 Å, 4 Fe at 2.77–2.89 Å
Rh ×2 at 0.3324 0.0000 0.9534; neighbours 3 B at 2.13 Å, 2 Fe at 2.72 Å, 10 Rh at 2.77–2.90 Å
Rh ×2 at 0.4562 0.0000 0.4702; neighbours 4 B at 2.11–2.65 Å, 11 Rh at 2.64–2.90 Å
Rh ×4 at 0.2693 0.8100 0.4542; neighbours 4 B at 2.15–2.58 Å, 2 Fe at 2.58–2.62 Å, 9 Rh at 2.65–2.87 Å
Rh ×2 at 0.5505 0.0000 0.9740; neighbours 4 B at 2.12–2.73 Å, 9 Rh at 2.64–2.85 Å, 2 Fe at 2.66 Å
Volume 112.2 Å³ per formula unit, formation energy -0.241 eV/atom

---

### Fe9Rh3B4
Space group Pm (No. 6), 16 atoms in the conventional cell
Cell: a = 4.447 Å, b = 6.862 Å, c = 5.451 Å, β = 90.07 °
Fe ×2 at 0.6455 0.1876 0.6740; neighbours 3 B at 2.08–2.38 Å, 8 Fe at 2.43–2.93 Å, 3 Rh at 2.62–2.69 Å
Fe ×2 at 0.8618 0.8087 0.1821; neighbours 3 B at 2.10–2.35 Å, 7 Fe at 2.46–2.93 Å, 4 Rh at 2.63–2.75 Å
Fe ×2 at 0.3579 0.6944 0.3248; neighbours 3 B at 2.11–2.33 Å, 7 Fe at 2.43–2.92 Å, 4 Rh at 2.63–2.77 Å
Fe ×2 at 0.1413 0.3042 0.8198; neighbours 3 B at 2.12–2.34 Å, 7 Fe at 2.46–2.92 Å, 4 Rh at 2.59–2.79 Å
Fe ×1 at 0.1204 0.0000 0.5254; neighbours 3 B at 2.15–2.56 Å, 10 Fe at 2.56–2.79 Å, 2 Rh at 2.93–2.96 Å
B ×1 at 0.9195 0.0000 0.8843; neighbours 7 Fe at 2.10–2.34 Å, 2 Rh at 2.16–2.56 Å
B ×1 at 0.5737 0.0000 0.3791; neighbours 8 Fe at 2.08–2.56 Å, 1 Rh at 2.11 Å
B ×1 at 0.0779 0.5000 0.1172; neighbours 6 Fe at 2.12–2.35 Å, 3 Rh at 2.13–2.56 Å
B ×1 at 0.4242 0.5000 0.6209; neighbours 6 Fe at 2.11–2.38 Å, 3 Rh at 2.12–2.58 Å
Rh ×1 at 0.3723 0.0000 0.0281; neighbours 3 B at 2.11–2.56 Å, 12 Fe at 2.59–2.96 Å
Rh ×1 at 0.8735 0.5000 0.4711; neighbours 3 B at 2.13–2.58 Å, 10 Fe at 2.61–2.77 Å, 2 Rh at 2.93–2.95 Å
Rh ×1 at 0.6256 0.5000 0.9726; neighbours 3 B at 2.12–2.56 Å, 10 Fe at 2.63–2.79 Å, 2 Rh at 2.93–2.95 Å
Volume 166.4 Å³ per formula unit, formation energy -0.167 eV/atom